## Polymorphs of InSiTe3 (computed, ±3 kJ/mol)

a) P-31m, 151.2 Å³ per formula unit, energy above the lowest 0.0 kJ/mol; a = 7.019 Å, c = 7.086 Å
   In (0.667, 0.333, 0.500): 6 Te at 2.98 Å
   Si (0.000, 0.000, 0.338): 1 Si at 2.30 Å, 3 Te at 2.50 Å
   Te (0.000, 0.659, 0.234): 1 Si at 2.50 Å, 2 In at 2.98 Å

b) P1, 153.1 Å³ per formula unit, energy above the lowest 95.7 kJ/mol; a = 3.948 Å, b = 6.559 Å, c = 6.877 Å, α = 62.4 °, β = 76.2 °, γ = 84.9 °
   In (0.155, 0.718, 0.678): 5 Te at 2.87–3.19 Å
   Si (0.393, 0.011, 0.028): 4 Te at 2.46–2.68 Å
   Te (0.800, 0.011, 0.290): 2 Si at 2.59–2.68 Å, 2 In at 3.05–3.19 Å
   Te (0.511, 0.627, 0.026): 1 Si at 2.53 Å, 2 In at 2.87–2.93 Å
   Te (0.348, 0.299, 0.645): 1 Si at 2.46 Å, 1 In at 2.88 Å